Polymorphs of BaGaH3B4O10 (calculated, ±12 kJ/mol)

A) C2/c, 202.4 Å³ per formula unit, energy above the lowest 5.9 kJ/mol
   Ba: 11 O at 2.64–3.61 Å
   Ga: 5 O at 1.86–2.05 Å
   B: 3 to 4 O at 1.35–1.47 Å
   H: 1 O at 0.97–0.98 Å
   O: 0 to 2 B at 1.35–1.47 Å, 0 to 2 Ba at 2.64–3.61 Å, 0 to 2 Ga at 1.86–2.05 Å, 0 to 2 H at 0.97–0.98 Å

B) P1, 200.6 Å³ per formula unit, energy above the lowest 0.0 kJ/mol
   Ba: 10 to 11 O at 2.64–3.55 Å
   Ga: 5 O at 1.86–2.04 Å
   B: 3 to 4 O at 1.34–1.48 Å
   H: 1 O at 0.97–0.99 Å
   O: 0 to 2 B at 1.34–1.48 Å, 0 to 2 Ba at 2.64–3.55 Å, 0 to 2 Ga at 1.86–2.04 Å, 0 to 2 H at 0.97–0.99 Å

C) P-1, 201.0 Å³ per formula unit, energy above the lowest 6.2 kJ/mol
   Ba: 11 O at 2.66–3.56 Å
   Ga: 5 O at 1.85–2.05 Å
   B: 3 to 4 O at 1.35–1.48 Å
   H: 1 O at 0.97–0.98 Å
   O: 0 to 2 B at 1.35–1.48 Å, 0 to 2 Ba at 2.66–3.56 Å, 0 to 2 H at 0.97–0.98 Å, 0 to 2 Ga at 1.85–2.05 Å

Polymorphs of BaGaH5 (±7 meV/atom)

A) Pmn2_1, 95.2 Å³ per formula unit, energy above the lowest 0 meV/atom
   Ba: 11 H at 2.62–2.92 Å
   Ga: 4 H at 1.56–1.60 Å
   H: 1 Ga at 1.60 Å, 2 Ba at 2.92 Å
   H: 1 Ga at 1.60 Å, 2 Ba at 2.63–2.75 Å
   H: 1 Ga at 1.56 Å, 1 Ba at 2.62 Å
   H: 4 Ba at 2.71–2.76 Å
B) P2_1, 95.0 Å³ per formula unit, energy above the lowest 0 meV/atom
   Ba: 11 H at 2.62–2.93 Å
   Ga: 4 H at 1.56–1.60 Å
   H: 1 Ga at 1.60 Å, 2 Ba at 2.92 Å
   H: 1 Ga at 1.60 Å, 2 Ba at 2.63–2.76 Å
   H: 1 Ga at 1.60 Å, 2 Ba at 2.63–2.75 Å
   H: 1 Ga at 1.56 Å, 1 Ba at 2.62 Å
   H: 4 Ba at 2.71–2.76 Å

Polymorphs of BaGdInWO6 (±6 kJ/mol)

1) F-43m, 147.8 Å³ per formula unit, relative energy 3.2 kJ/mol
   Ba: 12 O at 2.97 Å
   Gd: 6 O at 2.27 Å
   In: 12 O at 2.97 Å
   W: 6 O at 1.92 Å
   O: 1 W at 1.92 Å, 1 Gd at 2.27 Å, 2 Ba at 2.97 Å, 2 In at 2.97 Å

2) P4_2/mmc, 147.9 Å³ per formula unit, relative energy 0.0 kJ/mol
   Ba: 12 O at 2.93–2.97 Å
   Gd: 6 O at 2.27 Å
   In: 4 O at 2.97 Å
   W: 6 O at 1.92 Å
   O: 1 W at 1.92 Å, 1 Gd at 2.27 Å, 2 Ba at 2.93 Å
   O: 1 W at 1.92 Å, 1 Gd at 2.28 Å, 2 Ba at 2.97 Å, 2 In at 2.97 Å

Polymorphs of BaGdSnNbO6 (±7 meV/atom)

a) F-43m, 149.2 Å³ per formula unit, relative energy 142 meV/atom
   Ba: 12 O at 2.98 Å
   Gd: 6 O at 2.23 Å
   Nb: 6 O at 1.98 Å
   O: 1 Nb at 1.98 Å, 1 Gd at 2.23 Å, 2 Ba at 2.98 Å

b) Pc, 150.7 Å³ per formula unit, relative energy 0 meV/atom
   Ba: 12 O at 2.71–3.52 Å
   Gd: 6 O at 2.21–2.42 Å
   Nb: 6 O at 1.88–2.21 Å
   Sn: 4 O at 2.14–2.94 Å
   O: 1 Nb at 1.88–2.21 Å, 0 to 2 Sn at 2.14–2.94 Å, 1 Gd at 2.21–2.42 Å, 2 Ba at 2.71–3.52 Å

c) Cc, 154.3 Å³ per formula unit, relative energy 8 meV/atom
   Ba: 12 O at 2.76–3.33 Å
   Gd: 6 O at 2.22–2.36 Å
   Nb: 6 O at 1.87–2.18 Å
   Sn: 3 O at 2.15–2.18 Å
   O: 1 Nb at 1.87–2.18 Å, 0 to 1 Sn at 2.15–2.18 Å, 1 Gd at 2.22–2.36 Å, 2 Ba at 2.76–3.33 Å